Crystal structures (calculated, from a machine-learned potential, ±0.07 eV/atom)

TmMn6Al6
Space group Immm (No. 71), 26 atoms in the conventional cell
Cell: a = 5.058 Å, b = 8.678 Å, c = 8.743 Å
Tm ×2 at 0.5000 0.5000 0.5000; neighbours 8 Al at 2.94–3.05 Å, 12 Mn at 3.26–3.33 Å
Mn ×8 at 0.2500 0.7500 0.7500; neighbours 4 Mn at 2.53 Å, 6 Al at 2.56–2.65 Å, 2 Tm at 3.33 Å
Mn ×4 at 0.0000 0.7363 0.5000; neighbours 4 Mn at 2.53 Å, 6 Al at 2.65–2.68 Å, 2 Tm at 3.26 Å
Al ×4 at 0.0000 0.0000 0.3462; neighbours 6 Mn at 2.65 Å, 3 Al at 2.69–2.85 Å, 1 Tm at 3.03 Å
Al ×4 at 0.5000 0.1615 0.5000; neighbours 6 Mn at 2.64–2.68 Å, 3 Al at 2.80–3.01 Å, 1 Tm at 2.94 Å
Al ×4 at 0.5000 0.0000 0.8042; neighbours 6 Mn at 2.56–2.67 Å, 4 Al at 2.85–3.01 Å, 2 Tm at 3.05 Å
Volume 191.9 Å³ per formula unit, formation energy -0.260 eV/atom

---

UMnAl
Space group Imma (No. 74), 12 atoms in the conventional cell
Cell: a = 5.108 Å, b = 5.494 Å, c = 7.224 Å
U ×4 at 0.0000 0.2500 0.6512; neighbours 6 Mn at 2.87–3.10 Å, 4 U at 2.93–3.51 Å, 6 Al at 3.11–3.17 Å
Mn ×4 at 0.5000 0.5000 0.5000; neighbours 4 Al at 2.60 Å, 2 Mn at 2.75 Å, 6 U at 2.87–3.10 Å
Al ×4 at 0.7500 0.2500 0.2500; neighbours 2 Al at 2.55 Å, 4 Mn at 2.60 Å, 6 U at 3.11–3.17 Å
Volume 50.7 Å³ per formula unit, formation energy -0.195 eV/atom

---

VMn2Al
Space group Fm-3m (No. 225), 16 atoms in the conventional cell
Cell: a = 5.848 Å
Mn ×8 at 0.2500 0.2500 0.2500; neighbours 4 V at 2.53 Å, 4 Al at 2.53 Å, 6 Mn at 2.92 Å
Al ×4 at 0.0000 0.0000 0.5000; neighbours 8 Mn at 2.53 Å, 6 V at 2.92 Å
V ×4 at 0.5000 0.5000 0.0000; neighbours 8 Mn at 2.53 Å, 6 Al at 2.92 Å
Volume 50.0 Å³ per formula unit, formation energy -0.279 eV/atom
Same arrangement of atoms: PtAgCd2, Li2IrSn, Ti2TcPt, Zr2RuOs